## GRhB4, G = Dy, Ho, Er and Tm, space group Pbam (No. 55) (calculated, from a machine-learned potential, ±0.05 eV per atom)

| compound | a (Å) | b (Å) | c (Å) | volume per formula unit (Å³) | formation energy from the elements (eV per formula unit) |
| --- | --- | --- | --- | --- | --- |
| DyRhB4 | 5.941 | 11.519 | 3.524 | 60.3 | -3.93 |
| HoRhB4 | 5.930 | 11.497 | 3.514 | 59.9 | -3.98 |
| ErRhB4 | 5.920 | 11.476 | 3.503 | 59.5 | -4.01 |
| TmRhB4 | 5.911 | 11.457 | 3.494 | 59.2 | -3.96 |